# Sr2MgMnSbO6 polymorphs (computed, ±7 meV/atom)

A) P-1, 164.3 Å³ per formula unit, relative energy 67 meV/atom
   Sr: 6 O at 2.47–2.84 Å
   Mg: 6 O at 2.04–2.18 Å
   Mn: 2 O at 1.91 Å
   Sb: 6 O at 1.97–2.04 Å
   O: 1 Sb at 1.97–2.04 Å, 1 Mg at 2.04–2.18 Å, 2 Sr at 2.47–2.84 Å, 0 to 1 Mn at 1.91 Å
B) P1, 156.4 Å³ per formula unit, relative energy 0 meV/atom
   Sr: 7 to 9 O at 2.42–3.30 Å
   Mg: 5 O at 1.98–2.25 Å
   Mn: 4 O at 2.00–2.09 Å
   Sb: 5 O at 1.95–2.17 Å
   O: 0 to 1 Mg at 1.98–2.25 Å, 0 to 1 Sb at 1.95–2.17 Å, 2 to 3 Sr at 2.42–3.30 Å, 0 to 1 Mn at 2.00–2.09 Å

---

# Sr2MgMnZrO6 polymorphs (±1.7 kcal/mol)

1) P1, 148.6 Å³ per formula unit, relative energy 0.0 kcal/mol; a = 5.666 Å, b = 5.714 Å, c = 5.895 Å, α = 118.7 °, β = 106.3 °, γ = 100.8 °
   Sr: 8 to 9 O at 2.43–3.38 Å
   Mg: 5 O at 1.96–2.23 Å
   Zr: 6 O at 2.06–2.14 Å
   Mn: 5 O at 2.01–2.31 Å
   O: 0 to 1 Mn at 2.01–2.31 Å, 1 Zr at 2.06–2.14 Å, 0 to 1 Mg at 1.96–2.23 Å, 2 to 3 Sr at 2.43–3.38 Å

2) P1, 155.4 Å³ per formula unit, relative energy 32.3 kcal/mol; a = 5.490 Å, b = 5.737 Å, c = 6.183 Å, α = 116.3 °, β = 113.7 °, γ = 90.9 °
   Sr: 7 O at 2.34–3.07 Å
   Mg: 5 O at 2.00–2.11 Å
   Zr: 6 O at 2.03–2.18 Å
   Mn: 5 O at 2.13–2.22 Å
   O: 0 to 1 Mg at 2.00–2.11 Å, 1 Zr at 2.03–2.18 Å, 0 to 1 Mn at 2.13–2.22 Å, 2 to 4 Sr at 2.34–3.07 Å

3) R3m, 160.7 Å³ per formula unit, relative energy 82.8 kcal/mol; a = 5.824 Å, c = 16.411 Å
   Sr: 9 O at 2.34–3.07 Å
   Mg: 3 O at 1.89 Å
   Zr: 6 O at 1.95–2.35 Å
   Mn: 6 O at 2.13–2.32 Å
   O: 0 to 1 Mg at 1.89 Å, 1 Mn at 2.13–2.32 Å, 3 Sr at 2.34–3.07 Å, 1 Zr at 1.95–2.35 Å

---

# Sr2MgMoO4 polymorphs (±7 meV/atom)

A) P4/mmm, 125.6 Å³ per formula unit, relative energy 0 meV/atom
   Sr: 8 O at 2.68–2.79 Å
   Mg: 2 O at 1.97 Å
   Mo: 6 O at 1.96–2.12 Å
   O: 2 Mo at 1.96 Å, 4 Sr at 2.68 Å
   O: 1 Mg at 1.97 Å, 1 Mo at 2.12 Å, 4 Sr at 2.79 Å

B) Cm, 132.5 Å³ per formula unit, relative energy 123 meV/atom
   Sr: 6 O at 2.51–3.03 Å
   Sr: 5 O at 2.30–2.77 Å
   Mg: 5 O at 1.96–2.19 Å
   Mo: 4 O at 1.92 Å
   O: 2 Mo at 1.93 Å, 2 Mg at 2.19 Å, 1 Sr at 3.03 Å
   O: 2 Mo at 1.92 Å, 2 Mg at 2.17 Å
   O: 5 Sr at 2.30–3.00 Å
   O: 1 Mg at 1.96 Å, 5 Sr at 2.70–2.92 Å

---

# Sr2MgNiRuO6 polymorphs (±7 kJ/mol)

1) C2/m, 138.1 Å³ per formula unit, relative energy 14.9 kJ/mol; a = 10.713 Å, b = 5.324 Å, c = 5.110 Å, β = 108.7 °
   Sr: 10 O at 2.48–3.34 Å
   Mg: 6 O at 1.95–2.22 Å
   Ni: 4 O at 1.92 Å
   Ru: 6 O at 1.90–2.09 Å
   O: 0 to 1 Ni at 1.92 Å, 1 Mg at 1.95–2.22 Å, 1 Ru at 1.90–2.09 Å, 3 to 4 Sr at 2.48–3.34 Å
2) R3m, 145.8 Å³ per formula unit, relative energy 166.3 kJ/mol; a = 5.748 Å, c = 15.289 Å
   Sr: 9 O at 2.53–2.94 Å
   Mg: 3 O at 1.85 Å
   Ni: 3 O at 1.80 Å
   Ru: 6 O at 1.94–2.01 Å
   O: 0 to 1 Ni at 1.80 Å, 1 Ru at 1.94–2.01 Å, 3 Sr at 2.53–2.94 Å, 0 to 1 Mg at 1.85 Å
3) P1, 137.9 Å³ per formula unit, relative energy 0.0 kJ/mol; a = 5.505 Å, b = 5.566 Å, c = 5.714 Å, α = 111.7 °, β = 91.4 °, γ = 118.9 °
   Sr: 9 O at 2.43–3.26 Å
   Mg: 5 O at 1.98–2.13 Å
   Ni: 5 O at 2.00–2.08 Å
   Ru: 6 O at 1.93–2.08 Å
   O: 0 to 1 Ni at 2.00–2.08 Å, 1 Ru at 1.93–2.08 Å, 0 to 1 Mg at 1.98–2.13 Å, 3 Sr at 2.43–3.26 Å